Crystal structures (computed, ±1.2 kcal/mol per atom)

Na4ScTaSi3O12
Space group R3c (No. 161), 126 atoms in the conventional cell
Cell: a = 9.078 Å, c = 21.677 Å
Na ×18 at 0.9729 0.6775 0.9112; neighbours 7 O at 2.38–2.97 Å
Na ×6 at 0.6667 0.3333 0.8297; neighbours 6 O at 2.39–2.45 Å
Sc ×6 at 0.6667 0.3333 0.6880; neighbours 6 O at 2.01–2.13 Å
Ta ×6 at 0.6667 0.3333 0.9790; neighbours 6 O at 1.94–2.03 Å
Si ×18 at 0.6261 0.6613 0.9187; neighbours 4 O at 1.58–1.67 Å
O ×18 at 0.8658 0.3379 0.6456; neighbours 1 Si at 1.58 Å, 1 Sc at 2.01 Å, 1 Na at 2.38 Å
O ×18 at 0.4723 0.3097 0.0247; neighbours 1 Si at 1.67 Å, 1 Ta at 1.94 Å, 2 Na at 2.78–2.97 Å
O ×18 at 0.6765 0.1565 0.7498; neighbours 1 Si at 1.60 Å, 1 Sc at 2.13 Å, 3 Na at 2.39–2.50 Å
O ×18 at 0.6358 0.4852 0.9178; neighbours 1 Si at 1.64 Å, 1 Ta at 2.03 Å, 3 Na at 2.45–2.66 Å
Volume 257.9 Å³ per formula unit, formation energy -1450 kcal/mol
Same arrangement of atoms: Na4InTaSi3O12, Na4CaGaP3O12, Na4GaTaSi3O12, Na4MgInP3O12

---

RbNaMg6O7
Space group P4mm (No. 99), 15 atoms in the conventional cell
Cell: a = 4.191 Å, c = 11.388 Å
Rb ×1 at 0.0000 0.0000 0.9689; neighbours 5 O at 2.61–3.29 Å
Na ×1 at 0.5000 0.5000 0.0636; neighbours 4 O at 2.15 Å
Mg ×1 at 0.5000 0.5000 0.4987; neighbours 5 O at 2.06–2.10 Å
Mg ×1 at 0.0000 0.0000 0.4811; neighbours 6 O at 1.96–2.27 Å
Mg ×2 at 0.5000 0.0000 0.2684; neighbours 4 O at 1.85–2.51 Å
Mg ×2 at 0.5000 0.0000 0.6711; neighbours 5 O at 2.07–2.10 Å
O ×1 at 0.5000 0.5000 0.6796; neighbours 5 Mg at 2.06–2.10 Å
O ×1 at 0.0000 0.0000 0.3086; neighbours 5 Mg at 1.96–2.14 Å
O ×1 at 0.0000 0.0000 0.6802; neighbours 5 Mg at 2.10–2.27 Å, 1 Rb at 3.29 Å
O ×2 at 0.5000 0.0000 0.1060; neighbours 1 Mg at 1.85 Å, 2 Na at 2.15 Å, 2 Rb at 2.61 Å
O ×2 at 0.5000 0.0000 0.4892; neighbours 6 Mg at 2.07–2.51 Å
Volume 200.0 Å³ per formula unit, formation energy -766 kcal/mol
Same arrangement of atoms: RbLiMg6O7

---

Mg14CuBiO16
Space group Pmmm (No. 47), 32 atoms in the conventional cell
Cell: a = 4.304 Å, b = 8.585 Å, c = 8.594 Å
Mg ×1 at 0.0000 0.0000 0.5000; neighbours 6 O at 1.98–2.16 Å
Mg ×1 at 0.0000 0.5000 0.5000; neighbours 6 O at 1.99–2.15 Å
Mg ×2 at 0.5000 0.7707 0.0000; neighbours 6 O at 1.97–2.32 Å
Mg ×2 at 0.5000 0.7543 0.5000; neighbours 6 O at 2.11–2.18 Å
Mg ×2 at 0.5000 0.0000 0.7511; neighbours 6 O at 2.14–2.16 Å
Mg ×2 at 0.5000 0.5000 0.7353; neighbours 6 O at 2.02–2.27 Å
Mg ×4 at 0.0000 0.7626 0.7443; neighbours 6 O at 2.04–2.26 Å
Cu ×1 at 0.0000 0.0000 0.0000; neighbours 6 O at 2.05–2.32 Å
Bi ×1 at 0.0000 0.5000 0.0000; neighbours 6 O at 2.15–2.31 Å
O ×2 at 0.0000 0.0000 0.7302; neighbours 5 Mg at 1.98–2.16 Å, 1 Cu at 2.32 Å
O ×2 at 0.0000 0.5000 0.7318; neighbours 5 Mg at 1.99–2.26 Å, 1 Bi at 2.31 Å
O ×4 at 0.5000 0.7485 0.7513; neighbours 6 Mg at 2.14–2.16 Å
O ×1 at 0.5000 0.0000 0.0000; neighbours 4 Mg at 1.97–2.14 Å, 2 Cu at 2.15 Å
O ×1 at 0.5000 0.5000 0.0000; neighbours 2 Bi at 2.15 Å, 4 Mg at 2.27–2.32 Å
O ×1 at 0.5000 0.0000 0.5000; neighbours 6 Mg at 2.11–2.16 Å
O ×1 at 0.5000 0.5000 0.5000; neighbours 6 Mg at 2.02–2.18 Å
O ×2 at 0.0000 0.7607 0.0000; neighbours 1 Cu at 2.05 Å, 4 Mg at 2.15–2.20 Å, 1 Bi at 2.24 Å
O ×2 at 0.0000 0.7489 0.5000; neighbours 6 Mg at 2.10–2.16 Å
Volume 317.5 Å³ per formula unit, formation energy -2001 kcal/mol

---

MnP5O15
Space group P2_1/m (No. 11), 42 atoms in the conventional cell
Cell: a = 4.948 Å, b = 13.256 Å, c = 8.788 Å, β = 102.59 °
Mn ×2 at 0.0000 0.0000 0.0000; neighbours 6 O at 1.84–1.90 Å
P ×4 at 0.4988 0.3606 0.0179; neighbours 4 O at 1.50–1.57 Å
P ×4 at 0.1567 0.9296 0.6874; neighbours 4 O at 1.44–1.65 Å
P ×2 at 0.9591 0.2500 0.5045; neighbours 4 O at 1.49–1.57 Å
O ×2 at 0.4486 0.7500 0.0341; neighbours 2 P at 1.57 Å
O ×4 at 0.2839 0.9974 0.5958; neighbours 1 P at 1.44 Å
O ×2 at 0.1409 0.2500 0.6660; neighbours 1 P at 1.51 Å
O ×4 at 0.3930 0.8610 0.8030; neighbours 2 P at 1.55–1.65 Å
O ×4 at 0.3354 0.9299 0.0623; neighbours 1 P at 1.51 Å, 1 Mn at 1.88 Å
O ×4 at 0.1921 0.3785 0.9758; neighbours 1 P at 1.50 Å, 1 Mn at 1.90 Å
O ×4 at 0.9733 0.9684 0.7934; neighbours 1 P at 1.53 Å, 1 Mn at 1.84 Å
O ×4 at 0.9753 0.8401 0.5977; neighbours 2 P at 1.57–1.59 Å
O ×2 at 0.3271 0.7500 0.4660; neighbours 1 P at 1.49 Å
Volume 281.3 Å³ per formula unit, formation energy -1008 kcal/mol

---

NdFeSb3
Space group Pbcm (No. 57), 40 atoms in the conventional cell
Cell: a = 12.623 Å, b = 6.108 Å, c = 12.060 Å
Nd ×4 at 0.7000 0.2500 0.5000; neighbours 9 Sb at 3.19–3.43 Å, 2 Fe at 3.50 Å, 4 Nd at 4.19–4.40 Å
Nd ×4 at 0.3069 0.2255 0.2500; neighbours 9 Sb at 3.20–3.31 Å, 2 Fe at 3.26 Å, 4 Nd at 4.19–4.40 Å
Fe ×8 at 0.1010 0.4604 0.3612; neighbours 6 Sb at 2.59–2.67 Å, 1 Fe at 2.68 Å, 2 Nd at 3.26–3.50 Å
Sb ×4 at 0.9718 0.2500 0.5000; neighbours 4 Fe at 2.60–2.67 Å, 5 Sb at 3.14–3.34 Å, 1 Nd at 3.43 Å
Sb ×4 at 0.7823 0.2357 0.2500; neighbours 2 Fe at 2.61 Å, 1 Sb at 3.01 Å, 4 Nd at 3.19–3.31 Å
Sb ×8 at 0.5027 0.9880 0.3764; neighbours 4 Sb at 2.99–3.05 Å, 4 Nd at 3.25–3.31 Å
Sb ×4 at 0.2232 0.2500 0.5000; neighbours 2 Fe at 2.61 Å, 1 Sb at 3.17 Å, 4 Nd at 3.20 Å
Sb ×4 at 0.9397 0.6050 0.2500; neighbours 4 Fe at 2.59 Å, 3 Sb at 3.01–3.34 Å, 1 Nd at 3.20 Å
Volume 116.2 Å³ per formula unit, formation energy -70 kcal/mol

---

FeH6PN2O4
Space group P2_1/c (No. 14), 56 atoms in the conventional cell
Cell: a = 6.347 Å, b = 10.061 Å, c = 9.583 Å, β = 128.27 °
Fe ×4 at 0.1653 0.8418 0.4114; neighbours 4 O at 1.97–2.01 Å, 2 N at 2.15 Å
P ×4 at 0.2090 0.1623 0.4592; neighbours 4 O at 1.53 Å
H ×4 at 0.4363 0.8730 0.1012; neighbours 1 N at 1.02 Å
H ×4 at 0.1577 0.6344 0.5792; neighbours 1 N at 1.02 Å
H ×4 at 0.1475 0.5757 0.4124; neighbours 1 N at 1.02 Å
H ×4 at 0.6751 0.4749 0.8034; neighbours 1 N at 1.02 Å
H ×4 at 0.4017 0.0725 0.2742; neighbours 1 N at 1.02 Å
H ×4 at 0.5557 0.3228 0.7299; neighbours 1 N at 1.02 Å
N ×4 at 0.2356 0.6432 0.5133; neighbours 3 H at 1.02 Å, 1 Fe at 2.15 Å
N ×4 at 0.4167 0.8965 0.6870; neighbours 3 H at 1.02 Å, 1 Fe at 2.15 Å
O ×4 at 0.1472 0.3490 0.0905; neighbours 1 P at 1.54 Å, 1 Fe at 1.97 Å
O ×4 at 0.5131 0.1818 0.5740; neighbours 1 P at 1.53 Å, 1 Fe at 1.97 Å
O ×4 at 0.0604 0.2824 0.3377; neighbours 1 P at 1.53 Å, 1 Fe at 1.97 Å
O ×4 at 0.1248 0.0349 0.3465; neighbours 1 P at 1.54 Å, 1 Fe at 2.01 Å
Volume 120.1 Å³ per formula unit, formation energy -387 kcal/mol

* * *

Crystal structures (±0.07 eV/atom)

### K2UH4C4NSO10
Space group P2_1/c (No. 14), 92 atoms in the conventional cell
Cell: a = 7.949 Å, b = 14.566 Å, c = 12.792 Å, β = 120.13 °
K ×4 at 0.7937 0.1923 0.2435
K ×4 at 0.1990 0.1283 0.1194
U ×4 at 0.3817 0.4178 0.1835
H ×4 at 0.2281 0.2625 0.3303
H ×4 at 0.2221 0.1626 0.3704
H ×4 at 0.8799 0.0984 0.8566
H ×4 at 0.0646 0.1101 0.8467
C ×4 at 0.8976 0.3311 0.0382
C ×4 at 0.6806 0.4241 0.4731
C ×4 at 0.4851 0.3929 0.4609
C ×4 at 0.5959 0.5173 0.0531
S ×4 at 0.6701 0.3042 0.9769
N ×4 at 0.0640 0.3496 0.0817
O ×4 at 0.4761 0.3068 0.1817
O ×4 at 0.2823 0.5272 0.1828
O ×4 at 0.6668 0.4452 0.3713
O ×4 at 0.3484 0.3796 0.3511
O ×4 at 0.8287 0.4270 0.5721
O ×4 at 0.4705 0.3830 0.5510
O ×4 at 0.6284 0.4991 0.1569
O ×4 at 0.2960 0.4379 0.9739
O ×4 at 0.1715 0.2026 0.3008
O ×4 at 0.9795 0.1421 0.8679
Volume 320.3 Å³ per formula unit, formation energy -1.537 eV/atom

---

### Sr2CrZrO6
Space group P4_2/mnm (No. 136), 20 atoms in the conventional cell
Cell: a = 5.614 Å, c = 7.868 Å
Sr ×4 at 0.0000 0.5000 0.2500
Zr ×2 at 0.0000 0.0000 0.0000
Cr ×2 at 0.0000 0.0000 0.5000
O ×4 at 0.0000 0.0000 0.2618
O ×4 at 0.7559 0.7559 0.5000
O ×4 at 0.2621 0.2621 0.0000
Volume 124.0 Å³ per formula unit, formation energy -3.136 eV/atom
Same arrangement of atoms: Ba2NbVO6, Ba2SmCrO6